Crystal structures (calculated, machine-learned potential, ±1.2 kcal/mol per atom)

Re3C
Space group Immm (No. 71), 8 atoms in the conventional cell
Cell: a = 2.797 Å, b = 4.109 Å, c = 8.613 Å
Re ×4 at 0.5000 0.0000 0.6810; neighbours 2 C at 2.09 Å, 12 Re at 2.75–3.12 Å
Re ×2 at 0.5000 0.0000 0.0000; neighbours 2 C at 2.05 Å, 12 Re at 2.75–2.93 Å
C ×2 at 0.5000 0.5000 0.0000; neighbours 6 Re at 2.05–2.09 Å
Volume 49.5 Å³ per formula unit, formation energy 19 kcal/mol

Rb5KZn4Sn5S17
Space group P1 (No. 1), 32 atoms in the conventional cell
Cell: a = 9.648 Å, b = 10.916 Å, c = 10.925 Å, α = 78.87 °, β = 63.84 °, γ = 63.82 °
K ×1 at 0.2492 0.5012 0.5043; neighbours 8 S at 3.41 Å
Rb ×1 at 0.4963 0.9805 0.5294; neighbours 7 S at 3.21–3.58 Å
Rb ×1 at 0.5182 0.4813 0.9835; neighbours 7 S at 3.21–3.64 Å
Rb ×1 at 0.9776 0.5219 0.0250; neighbours 7 S at 3.20–3.64 Å
Rb ×1 at 0.0007 0.0219 0.4798; neighbours 7 S at 3.20–3.58 Å
Rb ×1 at 0.9397 0.0041 0.0075; neighbours 6 S at 3.52–4.20 Å
Zn ×1 at 0.8940 0.3580 0.6361; neighbours 4 S at 2.33–2.36 Å
Zn ×1 at 0.8825 0.6445 0.3726; neighbours 4 S at 2.33–2.36 Å
Zn ×1 at 0.4720 0.6334 0.6473; neighbours 4 S at 2.33–2.36 Å
Zn ×1 at 0.7472 0.3688 0.3611; neighbours 4 S at 2.33–2.36 Å
Sn ×1 at 0.4914 0.0011 0.0042; neighbours 4 S at 2.40 Å
Sn ×1 at 0.1932 0.2870 0.2720; neighbours 4 S at 2.36–2.47 Å
Sn ×1 at 0.5163 0.7343 0.2887; neighbours 4 S at 2.37–2.46 Å
Sn ×1 at 0.5341 0.2679 0.7197; neighbours 4 S at 2.37–2.46 Å
Sn ×1 at 0.7471 0.7155 0.7366; neighbours 4 S at 2.36–2.47 Å
S ×1 at 0.4940 0.1585 0.1294; neighbours 2 Sn at 2.41–2.47 Å, 2 Rb at 3.54–3.64 Å
S ×1 at 0.1616 0.5170 0.2292; neighbours 1 Zn at 2.34 Å, 1 Sn at 2.37 Å, 2 Rb at 3.21–3.39 Å, 1 K at 3.42 Å
S ×1 at 0.1727 0.2260 0.4972; neighbours 1 Zn at 2.33 Å, 1 Sn at 2.36 Å, 2 Rb at 3.21–3.38 Å, 1 K at 3.42 Å
S ×1 at 0.7436 0.7963 0.2371; neighbours 1 Zn at 2.36 Å, 1 Sn at 2.38 Å, 3 Rb at 3.39–3.52 Å
S ×1 at 0.7713 0.2064 0.7718; neighbours 1 Zn at 2.36 Å, 1 Sn at 2.38 Å, 3 Rb at 3.38–3.53 Å
S ×1 at 0.7490 0.5012 0.5042; neighbours 4 Zn at 2.33 Å
S ×1 at 0.0209 0.2328 0.2091; neighbours 1 Zn at 2.36 Å, 1 Sn at 2.37 Å, 3 Rb at 3.36–4.13 Å
S ×1 at 0.3204 0.7763 0.5196; neighbours 1 Zn at 2.34 Å, 1 Sn at 2.37 Å, 2 Rb at 3.21–3.38 Å, 1 K at 3.41 Å
S ×1 at 0.3321 0.4947 0.7793; neighbours 1 Zn at 2.33 Å, 1 Sn at 2.37 Å, 2 Rb at 3.21–3.38 Å, 1 K at 3.41 Å
S ×1 at 0.6011 0.5075 0.2288; neighbours 1 Zn at 2.33 Å, 1 Sn at 2.37 Å, 2 Rb at 3.21–3.38 Å, 1 K at 3.42 Å
S ×1 at 0.6113 0.2256 0.4887; neighbours 1 Zn at 2.34 Å, 1 Sn at 2.37 Å, 2 Rb at 3.21–3.39 Å, 1 K at 3.42 Å
S ×1 at 0.3697 0.1301 0.8455; neighbours 2 Sn at 2.40–2.46 Å, 1 Rb at 3.58 Å
S ×1 at 0.3400 0.8722 0.1628; neighbours 2 Sn at 2.40–2.46 Å, 1 Rb at 3.58 Å
S ×1 at 0.7766 0.8445 0.8792; neighbours 2 Sn at 2.41–2.47 Å, 2 Rb at 3.58–3.64 Å
S ×1 at 0.9025 0.4855 0.7795; neighbours 1 Zn at 2.34 Å, 1 Sn at 2.37 Å, 2 Rb at 3.20–3.40 Å, 1 K at 3.42 Å
S ×1 at 0.8903 0.7766 0.5115; neighbours 1 Zn at 2.33 Å, 1 Sn at 2.36 Å, 2 Rb at 3.20–3.39 Å, 1 K at 3.42 Å
S ×1 at 0.4580 0.7694 0.7993; neighbours 1 Zn at 2.36 Å, 1 Sn at 2.37 Å, 3 Rb at 3.35–4.20 Å
Volume 926.8 Å³ per formula unit, formation energy -732 kcal/mol

CsMg14BO15
Space group P1 (No. 1), 31 atoms in the conventional cell
Cell: a = 4.098 Å, b = 7.694 Å, c = 11.180 Å, α = 90.64 °, β = 90.01 °, γ = 90.55 °
Cs ×1 at 0.0040 0.0929 0.0697; neighbours 10 O at 2.72–3.74 Å
Mg ×1 at 0.0052 0.5004 0.0183; neighbours 5 O at 1.95–2.24 Å
Mg ×1 at 0.0070 0.9723 0.5178; neighbours 6 O at 2.02–2.25 Å
Mg ×1 at 0.5077 0.2882 0.8916; neighbours 5 O at 1.98–2.21 Å
Mg ×1 at 0.4940 0.7774 0.9567; neighbours 4 O at 1.99–2.08 Å
Mg ×1 at 0.5161 0.2488 0.5169; neighbours 6 O at 2.04–2.19 Å
Mg ×1 at 0.4926 0.7161 0.4617; neighbours 5 O at 1.92–2.14 Å
Mg ×1 at 0.4891 0.9805 0.7364; neighbours 5 O at 2.03–2.11 Å
Mg ×1 at 0.3889 0.5050 0.7002; neighbours 4 O at 1.92–2.56 Å
Mg ×1 at 0.5063 0.9983 0.3239; neighbours 5 O at 2.02–2.12 Å
Mg ×1 at 0.5062 0.4714 0.2111; neighbours 5 O at 2.00–2.13 Å
Mg ×1 at 0.9883 0.2282 0.7054; neighbours 5 O at 2.00–2.11 Å
Mg ×1 at 0.9795 0.7463 0.7905; neighbours 4 O at 1.99–2.09 Å
Mg ×1 at 0.0093 0.2682 0.3378; neighbours 5 O at 2.03–2.17 Å
Mg ×1 at 0.0017 0.7239 0.2833; neighbours 5 O at 2.03–2.18 Å
B ×1 at 0.9289 0.5789 0.5706; neighbours 2 O at 1.39–1.43 Å
O ×1 at 0.9915 0.9684 0.7011; neighbours 5 Mg at 1.99–2.10 Å
O ×1 at 0.0062 0.9879 0.3170; neighbours 5 Mg at 2.05–2.25 Å, 1 Cs at 2.89 Å
O ×1 at 0.0063 0.4772 0.2178; neighbours 5 Mg at 2.03–2.24 Å, 1 Cs at 3.37 Å
O ×1 at 0.4942 0.2502 0.7046; neighbours 6 Mg at 2.01–2.11 Å
O ×1 at 0.4853 0.7189 0.7831; neighbours 5 Mg at 1.92–2.09 Å
O ×1 at 0.5088 0.2607 0.3252; neighbours 5 Mg at 2.02–2.15 Å, 2 Cs at 3.73 Å
O ×1 at 0.5026 0.7288 0.2843; neighbours 5 Mg at 1.99–2.13 Å
O ×1 at 0.5035 0.0331 0.9145; neighbours 3 Mg at 1.98–2.03 Å, 2 Cs at 2.72 Å
O ×1 at 0.5061 0.4587 0.0324; neighbours 4 Mg at 2.00–2.09 Å, 2 Cs at 3.50–3.52 Å
O ×1 at 0.5074 0.9649 0.5050; neighbours 5 Mg at 1.97–2.19 Å
O ×1 at 0.6188 0.5129 0.5475; neighbours 1 B at 1.39 Å, 3 Mg at 1.92–2.09 Å
O ×1 at 0.0191 0.3672 0.8585; neighbours 5 Mg at 2.01–2.56 Å, 1 Cs at 3.18 Å
O ×1 at 0.9950 0.7439 0.9731; neighbours 4 Mg at 1.95–2.08 Å, 1 Cs at 2.88 Å
O ×1 at 0.0181 0.2347 0.5172; neighbours 5 Mg at 2.02–2.11 Å
O ×1 at 0.0122 0.6958 0.4768; neighbours 1 B at 1.43 Å, 4 Mg at 1.98–2.18 Å
Volume 352.4 Å³ per formula unit, formation energy -1935 kcal/mol